Polymorphs of Au4Al (calculated, from a machine-learned potential, ±7 meV/atom)

1) R-3m, 82.3 Å³ per formula unit, energy above the lowest 84 meV/atom; a = 2.947 Å, c = 32.832 Å
   Al (0.000, 0.000, 0.000): 6 Au at 2.63 Å, 6 Al at 2.95 Å
   Au (0.333, 0.667, 0.272): 3 Al at 2.63 Å, 9 Au at 2.88–2.95 Å
   Au (0.000, 0.000, 0.202): 12 Au at 2.85–2.95 Å
2) P2_13, 81.7 Å³ per formula unit, energy above the lowest 0 meV/atom; a = 6.889 Å
   Al (0.063, 0.063, 0.063): 12 Au at 2.57–3.02 Å
   Au (0.684, 0.684, 0.684): 3 Al at 2.57 Å, 9 Au at 2.85–2.92 Å
   Au (0.788, 0.950, 0.384): 3 Al at 2.71–3.02 Å, 9 Au at 2.85–2.93 Å


Polymorphs of AuAl (±0.3 kcal/mol)

A) Pm-3m, 31.7 Å³ per formula unit, relative energy 8.0 kcal/mol; a = 3.165 Å
   Al (0.500, 0.500, 0.500): 8 Au at 2.74 Å
   Au (0.000, 0.000, 0.000): 8 Al at 2.74 Å, 6 Au at 3.16 Å

B) P2_1/m, 33.3 Å³ per formula unit, relative energy 0.0 kcal/mol; a = 6.312 Å, b = 3.306 Å, c = 6.388 Å, β = 92.9 °
   Al (0.043, 0.750, 0.821): 6 Au at 2.58–2.71 Å, 2 Al at 2.90 Å
   Al (0.419, 0.750, 0.319): 6 Au at 2.60–2.73 Å, 2 Al at 2.98 Å
   Au (0.810, 0.750, 0.474): 6 Al at 2.60–2.71 Å, 5 Au at 2.92–3.31 Å
   Au (0.687, 0.750, 0.009): 6 Al at 2.58–2.73 Å, 5 Au at 2.88–3.31 Å


Polymorphs of AuBrO2 (±0.6 kcal/mol)

1) C2/c, 97.5 Å³ per formula unit, relative energy 0.0 kcal/mol
   Au: 2 Br at 2.45 Å
   Br: 2 Au at 2.45 Å
   O: 1 O at 1.21 Å
2) C222_1, 73.7 Å³ per formula unit, relative energy 16.5 kcal/mol
   Au: 2 O at 2.04 Å, 2 Br at 2.49 Å
   Br: 2 Au at 2.49 Å
   O: 1 O at 1.33 Å, 1 Au at 2.04 Å